Mixtures of solids and their lowest-energy products at 0 K (computed, machine-learned potential)

3 PdS2 + 4 La ⟶ 3 Pd + 2 La2S3   -2120 ± 40 kJ/mol
PBr3 + PmBr3: no products of lower energy found
Tc2O7 + H2O: no products of lower energy found
SrF2 + Th: no products of lower energy found
SmN + Ca: no products of lower energy found
AsF5 + RuF3: no products of lower energy found

Crystal structures of Pd3S (±0.6 kcal/mol)

1) Imm2, 58.8 Å³ per formula unit, energy above the lowest 14.7 kcal/mol
   Pd: 3 S at 2.37–2.89 Å
   Pd: 2 S at 2.37 Å
   S: 8 Pd at 2.37–2.89 Å

2) Cmcm, 60.5 Å³ per formula unit, energy above the lowest 0.0 kcal/mol
   Pd: 2 S at 2.32–2.40 Å
   Pd: 2 S at 2.28 Å
   S: 6 Pd at 2.28–2.40 Å

Mixtures of solids and their lowest-energy products at 0 K

PdS2 + Ce2S3 ⟶ 2 CeS2 + PdS   -0.28 ± 0.18 eV
2 Al2S3 + 3 Th ⟶ 4 Al + 3 ThS2   -7.52 ± 1.1 eV

Median bond lengths in relaxed crystals

bond  neighbours  average length, median (Å)  average length, middle 80% (Å)  crystals  example
Pd–S  2           2.33                        2.28–2.36                       10        K2Pd3S2
Pd–S  4           2.34                        2.32–2.36                       44        Pd3YS4

Isostructural Pd3GS4, G = La, Pr, Nd and Er, Pm-3n (No. 223) (±0.7 kcal/mol per atom)

| compound | a (Å) | volume per formula unit (Å³) | formation energy (kcal/mol) |
| --- | --- | --- | --- |
| Pd3LaS4 | 6.712 | 151.2 | -200 |
| Pd3PrS4 | 6.667 | 148.2 | -197 |
| Pd3NdS4 | 6.656 | 147.4 | -197 |
| Pd3ErS4 | 6.600 | 143.7 | -188 |

Mixtures of solids and their lowest-energy products at 0 K

PdS + OsS2: no products of lower energy found
InI3 + NaI -> NaInI4   -3 ± 1 kcal/mol

2 PdS + 2 Sn → Pd2Sn + SnS2
Formation energies (kJ/mol): PdS −85; Sn 0; Pd2Sn −189; SnS2 −149.
ΔE = 1×(−189) + 1×(−149) − 2×(−85) − 2×(0) = −168 ± 20 kJ/mol

IrCl3 + NaCl: no products of lower energy found

Li2O + Zr: no products of lower energy found

3 PbSe + 2 La → 3 Pb + La2Se3
Formation energies (kJ/mol): PbSe −98; La 0; Pb 0; La2Se3 −1111.
ΔE = 3×(0) + 1×(−1111) − 3×(−98) − 2×(0) = −817 ± 30 kJ/mol

BaBr2 + TcBr4: no products of lower energy found

SnCl2 + MgCl2: no products of lower energy found

KBr + Sn: no products of lower energy found

3 ReF7 + 7 Y → 3 Re + 7 YF3
Formation energies (kJ/mol): ReF7 −1486.84; Y 0.00; Re 0.00; YF3 −1734.27.
ΔE = 3×(0.00) + 7×(−1734.27) − 3×(−1486.84) − 7×(0.00) ≈ −7679 ± 60 kJ/mol

18 PdS2 + 18 Ti ⟶ Pd16S7 + 2 PdS + 9 Ti2S3
Formation energies (kJ/mol): PdS2 −94.27; Ti 0.00; Pd16S7 −651.99; PdS −85.01; Ti2S3 −762.13.
ΔE = 1×(−651.99) + 2×(−85.01) + 9×(−762.13) − 18×(−94.27) − 18×(0.00) ≈ −5984 ± 130 kJ/mol

NdBr3 + WBr4: no products of lower energy found

5 IrSe2 + 6 Np ⟶ 5 Ir + 2 Np3Se5
Formation energies (kJ/mol): IrSe2 −112; Np 0; Ir 0; Np3Se5 −1348.
ΔE = 5×(0) + 2×(−1348) − 5×(−112) − 6×(0) = −2136 ± 80 kJ/mol

TmBr3 + EuBr3: no products of lower energy found

Numbers of S neighbours of Pd, 83 sites with S alone

- 4: share 77%
- 2: share 16%
- 6: share 4%
- 3: share 2%
- other: share 1%

Mixtures of solids and their lowest-energy products at 0 K

PdS2 + BeS: no products of lower energy found
TaCl5 + ThCl4: no products of lower energy found
VCl5 + FeCl3: no products of lower energy found
CaBr2 + Y: no products of lower energy found